# Relaxed crystal structures (computed, ±0.07 eV per atom)

AgNiP3O9
Space group Pcca (No. 54), 112 atoms in the conventional cell
Cell: a = 13.798 Å, b = 10.681 Å, c = 9.847 Å
Ni ×4 at 0.2500 0.0000 0.9703; neighbours 6 O at 2.01–2.07 Å
Ni ×4 at 0.0000 0.5000 0.5000; neighbours 6 O at 2.03–2.07 Å
Ag ×8 at 0.3766 0.7481 0.5214; neighbours 6 O at 2.33–2.69 Å
P ×8 at 0.1013 0.9715 0.7139; neighbours 4 O at 1.48–1.60 Å
P ×8 at 0.1483 0.5464 0.7377; neighbours 4 O at 1.49–1.60 Å
P ×8 at 0.1259 0.7518 0.5469; neighbours 4 O at 1.48–1.60 Å
O ×8 at 0.1513 0.9315 0.8391; neighbours 1 P at 1.48 Å, 1 Ni at 2.01 Å, 1 Ag at 2.69 Å
O ×8 at 0.5551 0.6738 0.5286; neighbours 1 P at 1.48 Å, 1 Ni at 2.03 Å, 1 Ag at 2.59 Å
O ×4 at 0.0000 0.0346 0.7500; neighbours 2 P at 1.59 Å
O ×8 at 0.3924 0.5441 0.6381; neighbours 1 P at 1.49 Å, 1 Ni at 2.07 Å, 1 Ag at 2.47 Å
O ×8 at 0.0645 0.8495 0.6345; neighbours 2 P at 1.60 Å
O ×8 at 0.0891 0.5829 0.8574; neighbours 1 P at 1.49 Å, 1 Ni at 2.07 Å, 1 Ag at 2.44 Å
O ×8 at 0.3476 0.9433 0.6182; neighbours 1 P at 1.49 Å, 1 Ni at 2.07 Å, 1 Ag at 2.33 Å
O ×8 at 0.1808 0.6708 0.6596; neighbours 2 P at 1.60 Å
O ×4 at 0.2500 0.5000 0.7942; neighbours 2 P at 1.59 Å
O ×8 at 0.2982 0.8194 0.9698; neighbours 1 P at 1.48 Å, 1 Ni at 2.04 Å, 1 Ag at 2.58 Å
Volume 181.4 Å³ per formula unit, formation energy -29.42 eV per formula unit

NiAgTe2
Space group R3m (No. 160), 12 atoms in the conventional cell
Cell: a = 3.836 Å, c = 21.867 Å
Ni ×3 at 0.0000 0.0000 0.0026; neighbours 6 Te at 2.59–2.63 Å, 1 Ag at 3.28 Å
Ag ×3 at 0.6667 0.3333 0.1859; neighbours 4 Te at 2.68–2.89 Å, 1 Ni at 3.28 Å
Te ×3 at 0.6667 0.3333 0.0635; neighbours 3 Ni at 2.59 Å, 1 Ag at 2.68 Å
Te ×3 at 0.0000 0.0000 0.2708; neighbours 3 Ni at 2.63 Å, 3 Ag at 2.89 Å
Volume 92.9 Å³ per formula unit, formation energy -0.38 eV per formula unit

NpAg3
Space group P6_3/mmc (No. 194), 8 atoms in the conventional cell
Cell: a = 6.403 Å, c = 4.794 Å
Np ×2 at 0.3333 0.6667 0.7500; neighbours 12 Ag at 3.14–3.21 Å, 6 Np at 4.41 Å
Ag ×6 at 0.8501 0.7002 0.7500; neighbours 8 Ag at 2.88–3.52 Å, 4 Np at 3.14–3.21 Å
Volume 85.1 Å³ per formula unit, formation energy 0.60 eV per formula unit
Same arrangement of atoms: AcPr3, NbCo3

---

# Relaxed crystal structures (±0.05 eV/atom)

### Pd2AgZn
Space group Fm-3m (No. 225), 16 atoms in the conventional cell
Cell: a = 6.180 Å
Zn ×4 at 0.5000 0.0000 0.5000; neighbours 8 Pd at 2.68 Å, 6 Ag at 3.09 Å
Ag ×4 at 0.5000 0.0000 0.0000; neighbours 8 Pd at 2.68 Å, 6 Zn at 3.09 Å
Pd ×8 at 0.7500 0.7500 0.2500; neighbours 4 Ag at 2.68 Å, 4 Zn at 2.68 Å, 6 Pd at 3.09 Å
Volume 59.0 Å³ per formula unit, formation energy -0.360 eV/atom
Same arrangement of atoms: ZrIr2Zn, Zr2MoIr, YbPd2In, Sc2TcIn

### PmAg3
Space group P6_3/mmc (No. 194), 8 atoms in the conventional cell
Cell: a = 6.390 Å, c = 4.793 Å
Pm ×2 at 0.6667 0.3333 0.2500; neighbours 12 Ag at 3.14–3.20 Å, 8 Pm at 4.40–4.79 Å
Ag ×6 at 0.8498 0.1502 0.7500; neighbours 8 Ag at 2.88–3.51 Å, 4 Pm at 3.14–3.20 Å
Volume 84.7 Å³ per formula unit, formation energy -0.152 eV/atom
Same arrangement of atoms: SmCd3, HfCo3

### Pm3Ag
Space group I4/mmm (No. 139), 8 atoms in the conventional cell
Cell: a = 4.649 Å, c = 10.136 Å
Pm ×4 at 0.5000 0.0000 0.7500; neighbours 12 Pm at 3.29–4.65 Å, 4 Ag at 3.44 Å
Pm ×2 at 0.5000 0.5000 0.0000; neighbours 4 Ag at 3.29 Å, 12 Pm at 3.44–4.65 Å
Ag ×2 at 0.5000 0.5000 0.5000; neighbours 12 Pm at 3.29–3.44 Å
Volume 109.5 Å³ per formula unit, formation energy 0.017 eV/atom
Same arrangement of atoms: MgPm3, Ho3Sb, Er3Ge

### PmAg3
Space group Fm-3m (No. 225), 16 atoms in the conventional cell
Cell: a = 6.934 Å
Pm ×4 at 0.5000 0.5000 0.5000; neighbours 14 Ag at 3.00–3.47 Å, 12 Pm at 4.90 Å
Ag ×8 at 0.7500 0.7500 0.7500; neighbours 10 Ag at 3.00–3.47 Å, 4 Pm at 3.00 Å
Ag ×4 at 0.0000 0.0000 0.0000; neighbours 8 Ag at 3.00 Å, 6 Pm at 3.47 Å
Volume 83.3 Å³ per formula unit, formation energy -0.156 eV/atom

### Pm2PtAg
Space group Fm-3m (No. 225), 16 atoms in the conventional cell
Cell: a = 7.168 Å
Pm ×8 at 0.7500 0.2500 0.2500; neighbours 4 Pt at 3.10 Å, 4 Ag at 3.10 Å, 6 Pm at 3.58 Å
Ag ×4 at 0.5000 0.0000 0.5000; neighbours 8 Pm at 3.10 Å
Pt ×4 at 0.5000 0.5000 0.5000; neighbours 8 Pm at 3.10 Å
Volume 92.1 Å³ per formula unit, formation energy -0.666 eV/atom
Same arrangement of atoms: Pm2ZnIn, Pm2ZnSn, LiLu2Al, La2CuGe

### Pm2RuAg
Space group Fm-3m (No. 225), 16 atoms in the conventional cell
Cell: a = 7.089 Å
Pm ×8 at 0.2500 0.7500 0.2500; neighbours 4 Ru at 3.07 Å, 4 Ag at 3.07 Å, 6 Pm at 3.54 Å
Ag ×4 at 0.0000 0.0000 0.0000; neighbours 8 Pm at 3.07 Å, 6 Ru at 3.54 Å
Ru ×4 at 0.5000 0.5000 0.5000; neighbours 8 Pm at 3.07 Å, 6 Ag at 3.54 Å
Volume 89.1 Å³ per formula unit, formation energy -0.238 eV/atom
Same arrangement of atoms: LiPd2Ge, Lu2RhCu, BeVOs2, Zr2IrAu

### Pm2AgSi
Space group Fm-3m (No. 225), 16 atoms in the conventional cell
Cell: a = 7.220 Å
Pm ×8 at 0.7500 0.7500 0.7500; neighbours 4 Si at 3.13 Å, 4 Ag at 3.13 Å, 6 Pm at 3.61 Å
Si ×4 at 0.0000 0.0000 0.5000; neighbours 8 Pm at 3.13 Å
Ag ×4 at 0.0000 0.5000 0.5000; neighbours 8 Pm at 3.13 Å
Volume 94.1 Å³ per formula unit, formation energy -0.478 eV/atom
Same arrangement of atoms: Y2AgTl, La2HgSn, MgAc2Tl, Ba2PdTl

### PmAg2Sn
Space group Fm-3m (No. 225), 16 atoms in the conventional cell
Cell: a = 6.988 Å
Pm ×4 at 0.5000 0.0000 0.0000; neighbours 8 Ag at 3.03 Å, 6 Sn at 3.49 Å, 12 Pm at 4.94 Å
Ag ×8 at 0.2500 0.2500 0.7500; neighbours 4 Sn at 3.03 Å, 4 Pm at 3.03 Å, 6 Ag at 3.49 Å
Sn ×4 at 0.5000 0.5000 0.0000; neighbours 8 Ag at 3.03 Å, 6 Pm at 3.49 Å
Volume 85.3 Å³ per formula unit, formation energy -0.433 eV/atom
Same arrangement of atoms: TmPaRu2, NpRh2Ga, ErPt2Cd, MgURu2